Crystal structures (calculated, ±0.7 kcal/mol per atom)

V2O5
Space group P1 (No. 1), 105 atoms in the conventional cell
Cell: a = 11.247 Å, b = 12.314 Å, c = 12.975 Å, α = 86.75 °, β = 85.90 °, γ = 84.61 °
V: neighbours 4 to 6 O at 1.57–2.68 Å, 0 to 1 V at 2.71 Å
O: neighbours 1 to 3 V at 1.57–2.68 Å, 0 to 1 O at 1.47 Å
Volume 118.8 Å³ per formula unit, formation energy -356 kcal/mol

K2AgVS4
Space group C2/c (No. 15), 32 atoms in the conventional cell
Cell: a = 12.787 Å, b = 5.766 Å, c = 12.672 Å, β = 120.24 °
K ×8 at 0.3175 0.1234 0.3864; neighbours 8 S at 3.22–3.70 Å
V ×4 at 0.5000 0.8755 0.2500; neighbours 4 S at 2.17 Å
Ag ×4 at 0.5000 0.3754 0.2500; neighbours 4 S at 2.50 Å
S ×8 at 0.4568 0.6719 0.3675; neighbours 1 V at 2.17 Å, 1 Ag at 2.50 Å, 4 K at 3.22–3.70 Å
S ×8 at 0.3391 0.0790 0.1335; neighbours 1 V at 2.18 Å, 1 Ag at 2.50 Å, 4 K at 3.22–3.66 Å
Volume 201.8 Å³ per formula unit, formation energy -190 kcal/mol

---

Crystal structures (±0.05 eV/atom)

Co4Mn3H4P6O24
Space group P-1 (No. 2), 41 atoms in the conventional cell
Cell: a = 6.491 Å, b = 7.971 Å, c = 9.510 Å, α = 104.73 °, β = 108.86 °, γ = 101.44 °
Mn ×1 at 0.0000 0.5000 0.5000; neighbours 6 O at 2.14–2.24 Å
Mn ×2 at 0.2776 0.3117 0.7836; neighbours 5 O at 2.09–2.19 Å
Co ×2 at 0.6178 0.0420 0.3923; neighbours 6 O at 2.05–2.20 Å
Co ×2 at 0.0519 0.2088 0.0154; neighbours 6 O at 2.06–2.12 Å
P ×2 at 0.2266 0.6490 0.2747; neighbours 4 O at 1.52–1.59 Å
P ×2 at 0.0934 0.0849 0.3291; neighbours 4 O at 1.53 Å
P ×2 at 0.5881 0.2610 0.1287; neighbours 4 O at 1.51–1.59 Å
H ×2 at 0.1913 0.3837 0.3063; neighbours 1 O at 1.02 Å
H ×2 at 0.3703 0.9183 0.0636; neighbours 1 O at 1.01 Å
O ×2 at 0.1185 0.0323 0.6625; neighbours 1 P at 1.54 Å, 1 Mn at 2.09 Å, 1 Co at 2.09 Å
O ×2 at 0.4487 0.7478 0.2702; neighbours 1 P at 1.52 Å, 1 Mn at 2.11 Å, 1 Co at 2.20 Å
O ×2 at 0.1240 0.2871 0.4063; neighbours 1 P at 1.53 Å, 1 Mn at 2.14 Å
O ×2 at 0.0185 0.6712 0.1572; neighbours 1 P at 1.52 Å, 1 Co at 2.08 Å, 1 Mn at 2.19 Å
O ×2 at 0.2056 0.4383 0.2222; neighbours 1 H at 1.02 Å, 1 P at 1.59 Å, 1 Co at 2.10 Å
O ×2 at 0.0607 0.0462 0.1545; neighbours 1 P at 1.54 Å, 2 Co at 2.06 Å
O ×2 at 0.3774 0.2822 0.0117; neighbours 1 P at 1.53 Å, 1 Co at 2.09 Å, 1 Mn at 2.14 Å
O ×2 at 0.2205 0.6917 0.4397; neighbours 1 P at 1.53 Å, 1 Co at 2.11 Å, 1 Mn at 2.20 Å
O ×2 at 0.5262 0.1117 0.1923; neighbours 1 P at 1.51 Å, 1 Co at 2.05 Å
O ×2 at 0.7384 0.4416 0.2584; neighbours 1 P at 1.52 Å, 2 Mn at 2.12–2.24 Å
O ×2 at 0.3061 0.0364 0.4126; neighbours 1 P at 1.53 Å, 2 Co at 2.05–2.09 Å
O ×2 at 0.7275 0.1999 0.0248; neighbours 1 H at 1.01 Å, 1 P at 1.59 Å, 1 Co at 2.12 Å
Volume 428.7 Å³ per formula unit, formation energy -2.133 eV/atom

---

BaMg14Nb
Space group Amm2 (No. 38), 32 atoms in the conventional cell
Cell: a = 10.533 Å, b = 6.367 Å, c = 11.418 Å
Ba ×2 at 0.5000 0.5000 0.6958; neighbours 14 Mg at 3.18–4.26 Å, 2 Nb at 3.22 Å
Mg ×2 at 0.0000 0.5000 0.6627; neighbours 12 Mg at 3.09–3.33 Å
Mg ×2 at 0.0000 0.0000 0.6637; neighbours 12 Mg at 3.18–3.32 Å
Mg ×4 at 0.5000 0.7407 0.4340; neighbours 2 Nb at 2.99–3.56 Å, 8 Mg at 3.07–3.52 Å, 2 Ba at 3.18–3.36 Å
Mg ×4 at 0.0000 0.7416 0.4164; neighbours 12 Mg at 3.02–3.40 Å
Mg ×8 at 0.2469 0.7579 0.5782; neighbours 10 Mg at 3.08–3.39 Å, 1 Nb at 3.19 Å, 1 Ba at 3.41 Å
Mg ×4 at 0.2241 0.0000 0.3371; neighbours 11 Mg at 3.02–3.52 Å, 1 Ba at 3.32 Å
Mg ×4 at 0.2671 0.5000 0.3188; neighbours 1 Nb at 3.10 Å, 11 Mg at 3.16–3.40 Å, 2 Ba at 4.26 Å
Nb ×2 at 0.5000 0.0000 0.6524; neighbours 10 Mg at 2.99–3.56 Å, 2 Ba at 3.22 Å
Volume 382.9 Å³ per formula unit, formation energy 0.169 eV/atom